# Crystal structures (computed, ±1.2 kcal/mol per atom)

### YbSn3
Space group Pm-3m (No. 221), 4 atoms in the conventional cell
Cell: a = 4.656 Å
Yb ×1 at 0.5000 0.5000 0.5000; neighbours 12 Sn at 3.29 Å, 6 Yb at 4.66 Å
Sn ×3 at 0.5000 0.0000 0.0000; neighbours 4 Yb at 3.29 Å, 8 Sn at 3.29 Å
Volume 100.9 Å³ per formula unit, formation energy -44 kcal/mol
Same arrangement of atoms: ErPd3, TmPt3, HfOs3, ZrIr3

---

### Yb2ZnSn
Space group Fm-3m (No. 225), 16 atoms in the conventional cell
Cell: a = 7.439 Å
Yb ×8 at 0.2500 0.7500 0.7500; neighbours 4 Sn at 3.22 Å, 4 Zn at 3.22 Å, 6 Yb at 3.72 Å
Zn ×4 at 0.5000 0.0000 0.5000; neighbours 8 Yb at 3.22 Å
Sn ×4 at 0.0000 0.0000 0.5000; neighbours 8 Yb at 3.22 Å
Volume 102.9 Å³ per formula unit, formation energy -51 kcal/mol
Same arrangement of atoms: Lu2PtZn, Lu2AgIn, NaEu2Sn, Lu2HgIn

---

### YbZnSn
Space group P6_3mc (No. 186), 6 atoms in the conventional cell
Cell: a = 4.631 Å, c = 7.387 Å
Yb ×2 at 0.0000 0.0000 0.7462; neighbours 6 Zn at 3.03–3.51 Å, 6 Sn at 3.13–3.38 Å, 8 Yb at 3.69–4.63 Å
Zn ×2 at 0.6667 0.3333 0.4391; neighbours 4 Sn at 2.75–3.06 Å, 6 Yb at 3.03–3.51 Å
Sn ×2 at 0.6667 0.3333 0.0251; neighbours 4 Zn at 2.75–3.06 Å, 6 Yb at 3.13–3.38 Å
Volume 68.6 Å³ per formula unit, formation energy -42 kcal/mol
Same arrangement of atoms: YAgSn, DyCuPb, ErAuSn, PrAuPb

---

### Zn3Sn
Space group C2/m (No. 12), 16 atoms in the conventional cell
Cell: a = 11.105 Å, b = 6.261 Å, c = 4.525 Å, β = 112.59 °
Zn ×8 at 0.8798 0.7729 0.7365; neighbours 6 Zn at 2.67–2.87 Å, 3 Sn at 2.82–3.08 Å
Zn ×4 at 0.6055 0.5000 0.7505; neighbours 7 Zn at 2.56–2.86 Å, 3 Sn at 2.81–3.15 Å
Sn ×4 at 0.8593 0.5000 0.2233; neighbours 9 Zn at 2.81–3.15 Å, 1 Sn at 3.17 Å
Volume 72.6 Å³ per formula unit, formation energy 7 kcal/mol

---

### ZnSn3
Space group I4/mmm (No. 139), 8 atoms in the conventional cell
Cell: a = 4.455 Å, c = 9.693 Å
Zn ×2 at 0.0000 0.0000 0.0000; neighbours 4 Sn at 3.15 Å
Sn ×4 at 0.0000 0.5000 0.2500; neighbours 8 Sn at 3.15–3.29 Å
Sn ×2 at 0.5000 0.5000 0.0000; neighbours 4 Zn at 3.15 Å, 8 Sn at 3.29 Å
Volume 96.2 Å³ per formula unit, formation energy 13 kcal/mol

---

### ZnSn3
Space group Fm-3m (No. 225), 16 atoms in the conventional cell
Cell: a = 7.271 Å
Zn ×4 at 0.5000 0.0000 0.5000; neighbours 8 Sn at 3.15 Å
Sn ×8 at 0.7500 0.7500 0.2500; neighbours 4 Sn at 3.15 Å, 4 Zn at 3.15 Å
Sn ×4 at 0.0000 0.0000 0.5000; neighbours 8 Sn at 3.15 Å
Volume 96.1 Å³ per formula unit, formation energy 14 kcal/mol
Same arrangement of atoms: In3Pb, ZnIn3, Tl3Si

---

### ZnSn3
Space group P6_3/mmc (No. 194), 8 atoms in the conventional cell
Cell: a = 6.441 Å, c = 5.314 Å
Zn ×2 at 0.6667 0.3333 0.2500; neighbours 12 Sn at 3.22 Å
Sn ×6 at 0.3391 0.1695 0.7500; neighbours 8 Sn at 3.17–3.28 Å, 4 Zn at 3.22 Å
Volume 95.5 Å³ per formula unit, formation energy 13 kcal/mol
Same arrangement of atoms: Yb3Er, MgPu3, Re3Rh, Cs3Ca

---

### Zr5ZnSn3
Space group P6_3/mcm (No. 193), 18 atoms in the conventional cell
Cell: a = 8.601 Å, c = 5.857 Å
Zr ×4 at 0.3333 0.6667 0.5000; neighbours 8 Zr at 2.93–3.50 Å, 6 Sn at 3.05 Å
Zr ×6 at 0.7303 0.0000 0.2500; neighbours 2 Zn at 2.74 Å, 5 Sn at 2.93–3.09 Å, 10 Zr at 3.50–4.02 Å
Zn ×2 at 0.0000 0.0000 0.5000; neighbours 6 Zr at 2.74 Å, 2 Zn at 2.93 Å
Sn ×6 at 0.3836 0.0000 0.2500; neighbours 9 Zr at 2.93–3.09 Å
Volume 187.6 Å³ per formula unit, formation energy -144 kcal/mol
Same arrangement of atoms: Hf5NiSb3, Ce5AgPb3, Pr5AuSn3, Pr5AgSn3